Crystal structure (calculated, ±1.2 kcal/mol per atom)

### LuRu3
Space group I4/mmm (No. 139), 8 atoms in the conventional cell
Cell: a = 3.946 Å, c = 8.018 Å
Lu ×2 at 0.0000 0.0000 0.0000; neighbours 14 Ru at 2.79–4.01 Å, 4 Lu at 3.95 Å
Ru ×4 at 0.5000 0.0000 0.7500; neighbours 8 Ru at 2.79–2.81 Å, 4 Lu at 2.81 Å
Ru ×2 at 0.0000 0.0000 0.5000; neighbours 6 Lu at 2.79–4.01 Å, 8 Ru at 2.81 Å
Volume 62.4 Å³ per formula unit, formation energy 12 kcal/mol


Crystal structure (±5 kJ/mol per atom)

### LuRu2Sb
Space group Fm-3m (No. 225), 16 atoms in the conventional cell
Cell: a = 6.429 Å
Lu ×4 at 0.5000 0.0000 0.5000; neighbours 8 Ru at 2.78 Å, 6 Sb at 3.21 Å, 12 Lu at 4.55 Å
Sb ×4 at 0.5000 0.5000 0.5000; neighbours 8 Ru at 2.78 Å, 6 Lu at 3.21 Å
Ru ×8 at 0.7500 0.2500 0.2500; neighbours 4 Sb at 2.78 Å, 4 Lu at 2.78 Å, 6 Ru at 3.21 Å
Volume 66.4 Å³ per formula unit, formation energy -215 kJ/mol